# Polymorphs of TbPtSn (computed, ±0.5 kcal/mol)

a) Pnma, 63.9 Å³ per formula unit, relative energy 0.9 kcal/mol; a = 7.138 Å, b = 4.525 Å, c = 7.915 Å
   Tb (0.990, 0.250, 0.802): 6 Pt at 3.00–3.50 Å, 6 Sn at 3.15–3.29 Å, 6 Tb at 3.66–4.52 Å
   Sn (0.179, 0.750, 0.584): 4 Pt at 2.66–2.82 Å, 6 Tb at 3.15–3.29 Å
   Pt (0.284, 0.750, 0.910): 4 Sn at 2.66–2.82 Å, 6 Tb at 3.00–3.50 Å
b) P-62m, 63.4 Å³ per formula unit, relative energy 0.0 kcal/mol; a = 7.428 Å, c = 3.981 Å
   Tb (0.405, 0.405, 0.500): 5 Pt at 3.01 Å, 6 Sn at 3.19–3.31 Å, 6 Tb at 3.91–3.98 Å
   Sn (0.741, 0.741, 0.000): 4 Pt at 2.77–2.79 Å, 6 Tb at 3.19–3.31 Å, 2 Sn at 3.33 Å
   Pt (0.667, 0.333, 0.000): 3 Sn at 2.79 Å, 6 Tb at 3.01 Å
   Pt (0.000, 0.000, 0.500): 6 Sn at 2.77 Å, 3 Tb at 3.01 Å

---

# Polymorphs of TbPt2Sn (±7 meV/atom)

a) C2/m, 80.6 Å³ per formula unit, energy above the lowest 162 meV/atom
   Tb: 10 Pt at 2.84–3.96 Å, 6 Sn at 3.25–3.55 Å, 4 Tb at 3.98–4.63 Å
   Tb: 8 Pt at 2.88–3.47 Å, 6 Sn at 3.13–4.14 Å, 4 Tb at 3.98–4.63 Å
   Sn: 7 Pt at 2.69–3.36 Å, 6 Tb at 3.13–4.14 Å
   Pt: 3 Pt at 2.67–3.01 Å, 4 Sn at 2.71–3.36 Å, 5 Tb at 2.88–3.96 Å
   Pt: 3 Pt at 2.67–2.97 Å, 3 Sn at 2.69–2.73 Å, 4 Tb at 2.84–3.47 Å
b) P6_3/mmc, 78.9 Å³ per formula unit, energy above the lowest 0 meV/atom
   Tb: 8 Pt at 2.98–3.04 Å, 6 Sn at 3.44 Å, 6 Tb at 4.50 Å
   Sn: 6 Pt at 2.72 Å, 6 Tb at 3.44 Å
   Pt: 3 Sn at 2.72 Å, 4 Pt at 2.91–3.04 Å, 4 Tb at 2.98–3.04 Å

---

# Polymorphs of Rb3LiTbV2O8 (±10 kJ/mol)

a) P1, 240.6 Å³ per formula unit, energy above the lowest 0.0 kJ/mol; a = 5.950 Å, b = 5.990 Å, c = 7.785 Å, α = 94.0 °, β = 93.5 °, γ = 119.0 °
   Rb: 9 to 10 O at 2.75–3.74 Å
   Li: 4 O at 1.98–2.22 Å
   Tb: 6 O at 2.18–2.39 Å
   V: 4 O at 1.69–1.85 Å
   O: 1 V at 1.69–1.85 Å, 0 to 1 Li at 1.98–2.22 Å, 3 to 4 Rb at 2.75–3.74 Å, 0 to 1 Tb at 2.18–2.39 Å

b) P1, 249.6 Å³ per formula unit, energy above the lowest 33.3 kJ/mol; a = 5.638 Å, b = 5.809 Å, c = 8.455 Å, α = 87.4 °, β = 88.4 °, γ = 64.5 °
   Rb: 8 to 10 O at 2.67–3.71 Å
   Li: 4 O at 1.88–2.07 Å
   Tb: 6 O at 2.22–2.39 Å
   V: 4 O at 1.67–1.86 Å
   O: 1 V at 1.67–1.86 Å, 2 to 5 Rb at 2.67–3.71 Å, 0 to 1 Li at 1.88–2.07 Å, 0 to 1 Tb at 2.22–2.39 Å

c) P1, 250.2 Å³ per formula unit, energy above the lowest 17.9 kJ/mol; a = 5.629 Å, b = 5.947 Å, c = 8.322 Å, α = 87.2 °, β = 89.6 °, γ = 64.1 °
   Rb: 8 to 10 O at 2.66–3.71 Å
   Li: 4 O at 1.85–2.04 Å
   Tb: 6 O at 2.17–2.50 Å
   V: 4 O at 1.68–1.88 Å
   O: 1 V at 1.68–1.88 Å, 2 to 5 Rb at 2.66–3.71 Å, 0 to 1 Li at 1.85–2.04 Å, 0 to 1 Tb at 2.17–2.50 Å

---

# Rb2TTbCl6, T = Li, K and Cs, space group Fm-3m (No. 225) (±3 kJ/mol per atom)

compound: Rb2LiTbCl6, Rb2KTbCl6, Rb2CsTbCl6
a (Å): 10.263, 11.047, 11.620
formation energy from the elements (kJ/mol): -2341, -2321, -2265

---

# Crystal structure (±1.2 kcal/mol per atom)

TbRh2Sn
Space group Fm-3m (No. 225), 16 atoms in the conventional cell
Cell: a = 6.576 Å
Tb ×4 at 0.0000 0.0000 0.0000; neighbours 8 Rh at 2.85 Å, 6 Sn at 3.29 Å, 12 Tb at 4.65 Å
Sn ×4 at 0.5000 0.0000 0.0000; neighbours 8 Rh at 2.85 Å, 6 Tb at 3.29 Å
Rh ×8 at 0.2500 0.7500 0.2500; neighbours 4 Sn at 2.85 Å, 4 Tb at 2.85 Å, 6 Rh at 3.29 Å
Volume 71.1 Å³ per formula unit, formation energy −77 kcal/mol

---

# Crystal structures (±5 kJ/mol per atom)

TbRh5
Space group P6/mmm (No. 191), 6 atoms in the conventional cell
Cell: a = 5.163 Å, c = 4.290 Å
Tb ×1 at 0.0000 0.0000 0.0000; neighbours 18 Rh at 2.98–3.36 Å, 2 Tb at 4.29 Å
Rh ×2 at 0.3333 0.6667 0.0000; neighbours 9 Rh at 2.61–2.98 Å, 3 Tb at 2.98 Å
Rh ×3 at 0.5000 0.0000 0.5000; neighbours 8 Rh at 2.58–2.61 Å, 4 Tb at 3.36 Å
Volume 99.0 Å³ per formula unit, formation energy -145 kJ/mol

TbRh2
Space group Fd-3m (No. 227), 24 atoms in the conventional cell, origin choice 2
Cell: a = 7.471 Å
Tb ×8 at 0.8750 0.3750 0.3750; neighbours 12 Rh at 3.10 Å, 4 Tb at 3.24 Å
Rh ×16 at 0.5000 0.0000 0.0000; neighbours 6 Rh at 2.64 Å, 6 Tb at 3.10 Å
Volume 52.1 Å³ per formula unit, formation energy -207 kJ/mol

Tb5Rh3
Space group P6_3/mcm (No. 193), 16 atoms in the conventional cell
Cell: a = 8.206 Å, c = 6.270 Å
Tb ×4 at 0.3333 0.6667 0.5000; neighbours 6 Rh at 2.97 Å, 11 Tb at 3.14–4.74 Å
Tb ×6 at 0.7496 0.0000 0.2500; neighbours 5 Rh at 2.85–3.36 Å, 10 Tb at 3.50–3.75 Å
Rh ×6 at 0.3960 0.0000 0.2500; neighbours 9 Tb at 2.85–3.36 Å
Volume 182.8 Å³ per formula unit, formation energy -511 kJ/mol

TbTmRh2
Space group Fm-3m (No. 225), 16 atoms in the conventional cell
Cell: a = 6.752 Å
Tb ×4 at 0.0000 0.5000 0.5000; neighbours 8 Rh at 2.92 Å, 6 Tm at 3.38 Å, 12 Tb at 4.77 Å
Tm ×4 at 0.0000 0.0000 0.5000; neighbours 8 Rh at 2.92 Å, 6 Tb at 3.38 Å
Rh ×8 at 0.7500 0.2500 0.2500; neighbours 4 Tm at 2.92 Å, 4 Tb at 2.92 Å, 6 Rh at 3.38 Å
Volume 76.9 Å³ per formula unit, formation energy -337 kJ/mol

---

# Polymorphs of Tb2Rh3Ge5 (±6 kJ/mol)

1) Ibam, 173.9 Å³ per formula unit, energy above the lowest 0.6 kJ/mol; a = 10.013 Å, b = 11.823 Å, c = 5.878 Å
   Tb (0.271, 0.865, 0.500): 10 Ge at 2.95–3.24 Å, 7 Rh at 3.11–3.50 Å, 4 Tb at 4.02–4.35 Å
   Ge (0.836, 0.097, 0.000): 3 Rh at 2.36–2.49 Å, 2 Ge at 2.64 Å, 4 Tb at 2.95–3.23 Å
   Ge (0.500, 0.280, 0.750): 3 Rh at 2.44–2.60 Å, 2 Ge at 2.64 Å, 4 Tb at 3.22–3.24 Å
   Ge (0.500, 0.000, 0.750): 4 Rh at 2.47 Å, 4 Tb at 3.16 Å
   Rh (0.606, 0.142, 0.000): 5 Ge at 2.36–2.47 Å, 5 Tb at 3.11–3.50 Å
   Rh (0.500, 0.500, 0.750): 6 Ge at 2.49–2.60 Å, 2 Rh at 2.94 Å, 4 Tb at 3.47 Å

2) C2/c, 173.5 Å³ per formula unit, energy above the lowest 0.0 kJ/mol; a = 11.298 Å, b = 12.021 Å, c = 5.821 Å, β = 118.6 °
   Tb (0.231, 0.637, 0.235): 10 Ge at 2.98–3.34 Å, 7 Rh at 3.13–3.61 Å, 4 Tb at 3.97–4.40 Å
   Ge (0.669, 0.404, 0.170): 3 Rh at 2.38–2.54 Å, 2 Ge at 2.64 Å, 4 Tb at 2.98–3.26 Å
   Ge (0.000, 0.209, 0.250): 3 Rh at 2.40–2.49 Å, 2 Ge at 2.64 Å, 4 Tb at 3.12–3.34 Å
   Ge (0.000, 0.511, 0.250): 4 Rh at 2.44–2.47 Å, 4 Tb at 3.05–3.30 Å
   Ge (0.000, 0.777, 0.250): 3 Rh at 2.51–2.70 Å, 2 Ge at 2.65 Å, 4 Tb at 3.14–3.25 Å
   Rh (0.902, 0.358, 0.376): 5 Ge at 2.38–2.51 Å, 5 Tb at 3.13–3.61 Å, 1 Rh at 3.19 Å
   Rh (0.000, 0.002, 0.250): 6 Ge at 2.47–2.70 Å, 2 Rh at 2.91 Å, 4 Tb at 3.42–3.51 Å

---

# Crystal structures (±1.2 kcal/mol per atom)

### TbRh2Ga
Space group Fm-3m (No. 225), 16 atoms in the conventional cell
Cell: a = 6.399 Å
Tb ×4 at 0.0000 0.0000 0.0000; neighbours 8 Rh at 2.77 Å, 6 Ga at 3.20 Å, 12 Tb at 4.52 Å
Ga ×4 at 0.5000 0.5000 0.5000; neighbours 8 Rh at 2.77 Å, 6 Tb at 3.20 Å
Rh ×8 at 0.2500 0.7500 0.7500; neighbours 4 Tb at 2.77 Å, 4 Ga at 2.77 Å, 6 Rh at 3.20 Å
Volume 65.5 Å³ per formula unit, formation energy -76 kcal/mol
Same arrangement of atoms: TbPd2In, NpRh2In, PaV2Al, ThRh2In

### MoWTeSeS2
Space group P3m1 (No. 156), 12 atoms in the conventional cell
Cell: a = 3.266 Å, c = 35.494 Å
Te ×1 at 0.3333 0.6667 0.4153; neighbours 3 W at 2.68 Å, 6 Te at 3.27 Å
Te ×1 at 0.3333 0.6667 0.5229; neighbours 3 W at 2.68 Å, 6 Te at 3.27 Å
Mo ×1 at 0.0000 0.0000 0.1005; neighbours 6 S at 2.43 Å
Mo ×1 at 0.3333 0.6667 0.2765; neighbours 6 Se at 2.52 Å
W ×1 at 0.0000 0.0000 0.4691; neighbours 6 Te at 2.68 Å, 6 W at 3.27 Å
W ×1 at 0.3333 0.6667 0.6568; neighbours 6 S at 2.43 Å
Se ×1 at 0.0000 0.0000 0.3236; neighbours 3 Mo at 2.52 Å
Se ×1 at 0.0000 0.0000 0.2295; neighbours 3 Mo at 2.52 Å
S ×1 at 0.0000 0.0000 0.6999; neighbours 3 W at 2.43 Å
S ×1 at 0.3333 0.6667 0.0575; neighbours 3 Mo at 2.43 Å
S ×1 at 0.3333 0.6667 0.1436; neighbours 3 Mo at 2.43 Å
S ×1 at 0.0000 0.0000 0.6136; neighbours 3 W at 2.43 Å
Volume 163.9 Å³ per formula unit, formation energy -85 kcal/mol

### LiMoP4O12
Space group Pbcn (No. 60), 72 atoms in the conventional cell
Cell: a = 12.789 Å, b = 8.181 Å, c = 9.393 Å
Li ×4 at 0.5000 0.5031 0.7500; neighbours 4 O at 1.89–2.08 Å
Mo ×4 at 0.5000 0.8708 0.2500; neighbours 6 O at 2.09 Å
P ×8 at 0.3636 0.3277 0.9980; neighbours 4 O at 1.46–1.60 Å
P ×8 at 0.3454 0.0344 0.4933; neighbours 4 O at 1.49–1.58 Å
O ×8 at 0.8653 0.3691 0.3752; neighbours 1 P at 1.49 Å, 1 Mo at 2.09 Å
O ×8 at 0.3965 0.4126 0.1273; neighbours 1 P at 1.46 Å, 1 Li at 1.89 Å
O ×8 at 0.4270 0.0433 0.3800; neighbours 1 P at 1.49 Å, 1 Mo at 2.09 Å
O ×8 at 0.5619 0.6828 0.1255; neighbours 1 P at 1.50 Å, 1 Li at 2.08 Å, 1 Mo at 2.09 Å
O ×8 at 0.6772 0.8509 0.9641; neighbours 2 P at 1.58 Å
O ×8 at 0.7383 0.5921 0.0719; neighbours 2 P at 1.57–1.60 Å
Volume 245.7 Å³ per formula unit, formation energy -981 kcal/mol

### Pr3GaC
Space group Cm (No. 8), 10 atoms in the conventional cell
Cell: a = 12.430 Å, b = 3.632 Å, c = 5.690 Å, β = 108.54 °
Pr ×2 at 0.7130 0.5000 0.0869; neighbours 2 C at 2.55 Å, 3 Ga at 3.19–3.80 Å, 10 Pr at 3.48–4.09 Å
Pr ×2 at 0.4088 0.0000 0.7460; neighbours 2 C at 2.54 Å, 4 Ga at 3.25–3.53 Å, 12 Pr at 3.43–5.00 Å
Pr ×2 at 0.6377 0.0000 0.5326; neighbours 1 C at 2.43 Å, 2 Ga at 3.13 Å, 12 Pr at 3.43–5.00 Å
Ga ×2 at 0.4353 0.5000 0.2347; neighbours 1 C at 2.07 Å, 9 Pr at 3.13–3.80 Å
C ×2 at 0.3049 0.5000 0.8999; neighbours 1 Ga at 2.07 Å, 5 Pr at 2.43–2.55 Å
Volume 121.8 Å³ per formula unit, formation energy -34 kcal/mol

### LiMn2P2O8
Space group Pc (No. 7), 26 atoms in the conventional cell
Cell: a = 7.771 Å, b = 5.353 Å, c = 8.146 Å, β = 106.01 °
Li ×2 at 0.6501 0.8383 0.6114; neighbours 4 O at 1.88–2.02 Å
Mn ×2 at 0.0614 0.7991 0.9743; neighbours 5 O at 1.90–2.10 Å
Mn ×2 at 0.4897 0.3511 0.7070; neighbours 4 O at 2.01–2.07 Å
P ×2 at 0.7539 0.6592 0.9895; neighbours 4 O at 1.53–1.57 Å
P ×2 at 0.2455 0.8369 0.6646; neighbours 4 O at 1.51–1.59 Å
O ×2 at 0.0848 0.1877 0.0104; neighbours 1 P at 1.51 Å, 1 Mn at 2.10 Å
O ×2 at 0.6705 0.4018 0.9433; neighbours 1 P at 1.53 Å, 1 Li at 1.92 Å, 1 Mn at 2.06 Å
O ×2 at 0.2128 0.7448 0.8304; neighbours 1 P at 1.52 Å, 1 Mn at 1.90 Å
O ×2 at 0.8119 0.7743 0.8362; neighbours 1 P at 1.57 Å, 1 Li at 1.94 Å, 1 Mn at 1.96 Å
O ×2 at 0.2724 0.1315 0.6712; neighbours 1 P at 1.59 Å, 2 Mn at 1.99–2.01 Å
O ×2 at 0.4178 0.7144 0.6468; neighbours 1 P at 1.53 Å, 1 Li at 2.02 Å, 1 Mn at 2.05 Å
O ×2 at 0.6224 0.1778 0.5501; neighbours 1 P at 1.53 Å, 1 Li at 1.88 Å, 1 Mn at 2.07 Å
O ×2 at 0.9381 0.3410 0.6232; neighbours 1 P at 1.54 Å, 1 Mn at 1.90 Å
Volume 162.9 Å³ per formula unit, formation energy -713 kcal/mol

### CaCrO6
Space group P1 (No. 1), 64 atoms in the conventional cell
Cell: a = 7.093 Å, b = 9.973 Å, c = 14.683 Å, α = 94.44 °, β = 97.21 °, γ = 97.20 °
Ca: neighbours 7 to 9 O at 2.29–3.10 Å
Cr: neighbours 4 to 5 O at 1.58–2.39 Å
O: neighbours 0 to 1 Cr at 1.58–2.39 Å, 0 to 3 Ca at 2.29–3.10 Å, 0 to 2 O at 1.21–1.46 Å
Volume 127.2 Å³ per formula unit, formation energy -292 kcal/mol

---

# Crystal structures (±5 kJ/mol per atom)

TbRh
Space group Pm-3m (No. 221), 2 atoms in the conventional cell
Cell: a = 3.405 Å
Tb ×1 at 0.5000 0.5000 0.5000; neighbours 8 Rh at 2.95 Å, 18 Tb at 3.40–4.81 Å
Rh ×1 at 0.0000 0.0000 0.0000; neighbours 8 Tb at 2.95 Å, 6 Rh at 3.40 Å
Volume 39.5 Å³ per formula unit, formation energy -158 kJ/mol

LuB2C2
Space group P4_2/mmc (No. 131), 10 atoms in the conventional cell
Cell: a = 3.761 Å, c = 6.890 Å
Lu ×2 at 0.0000 0.0000 0.7500; neighbours 8 C at 2.65 Å, 8 B at 2.67 Å, 6 Lu at 3.45–3.76 Å
B ×4 at 0.2142 0.5000 0.0000; neighbours 2 C at 1.59 Å, 1 B at 1.61 Å, 4 Lu at 2.67 Å
C ×4 at 0.5000 0.1881 0.0000; neighbours 1 C at 1.41 Å, 2 B at 1.59 Å, 4 Lu at 2.65 Å
Volume 48.7 Å³ per formula unit, formation energy -151 kJ/mol